Crystal structures (calculated, machine-learned potential, ±0.05 eV per atom)

### Pr5AuSn3
Space group P6_3/mcm (No. 193), 18 atoms in the conventional cell
Cell: a = 9.444 Å, c = 6.740 Å
Pr ×6 at 0.0000 0.7321 0.2500; neighbours 2 Au at 3.04 Å, 5 Sn at 3.23–3.55 Å, 10 Pr at 3.88–4.38 Å
Pr ×4 at 0.6667 0.3333 0.0000; neighbours 8 Pr at 3.37–3.88 Å, 6 Sn at 3.38 Å
Sn ×6 at 0.0000 0.3849 0.2500; neighbours 9 Pr at 3.23–3.55 Å
Au ×2 at 0.0000 0.0000 0.0000; neighbours 6 Pr at 3.04 Å, 2 Au at 3.37 Å
Volume 260.3 Å³ per formula unit, formation energy -7.78 eV per formula unit

### PtAu
Space group P-6m2 (No. 187), 2 atoms in the conventional cell
Cell: a = 2.777 Å, c = 4.740 Å
Pt ×1 at 0.3333 0.6667 0.0000; neighbours 6 Pt at 2.78 Å, 6 Au at 2.86 Å
Au ×1 at 0.6667 0.3333 0.5000; neighbours 6 Au at 2.78 Å, 6 Pt at 2.86 Å
Volume 31.7 Å³ per formula unit, formation energy 0.11 eV per formula unit

* * *

Crystal structures (±0.07 eV per atom)

### Sr2PtAu
Space group Fm-3m (No. 225), 16 atoms in the conventional cell
Cell: a = 7.410 Å
Sr ×8 at 0.2500 0.7500 0.7500; neighbours 4 Au at 3.21 Å, 4 Pt at 3.21 Å, 6 Sr at 3.70 Å
Pt ×4 at 0.5000 0.5000 0.0000; neighbours 8 Sr at 3.21 Å
Au ×4 at 0.0000 0.5000 0.0000; neighbours 8 Sr at 3.21 Å
Volume 101.7 Å³ per formula unit, formation energy -2.49 eV per formula unit
Same arrangement of atoms: LiCe2Ga, LiGd2Al, Yb2AgBi, Nd2TlIn

### Ti6PtAu
Space group Pm-3 (No. 200), 8 atoms in the conventional cell
Cell: a = 5.051 Å
Ti ×6 at 0.5000 0.0000 0.2528; neighbours 10 Ti at 2.50–3.09 Å, 2 Pt at 2.82 Å, 2 Au at 2.83 Å
Pt ×1 at 0.5000 0.5000 0.5000; neighbours 12 Ti at 2.82 Å
Au ×1 at 0.0000 0.0000 0.0000; neighbours 12 Ti at 2.83 Å
Volume 128.9 Å³ per formula unit, formation energy -3.83 eV per formula unit
Same arrangement of atoms: Nb6PdPt, Nb6AlSi, V6AlGa, V6AlGe

### UPt4Au
Space group F-43m (No. 216), 24 atoms in the conventional cell
Cell: a = 7.460 Å
U ×4 at 0.2500 0.7500 0.2500; neighbours 12 Pt at 3.09 Å, 4 Au at 3.23 Å
Pt ×16 at 0.3745 0.6255 0.8745; neighbours 6 Pt at 2.63–2.65 Å, 3 Au at 3.09 Å, 3 U at 3.09 Å
Au ×4 at 0.5000 0.5000 0.5000; neighbours 12 Pt at 3.09 Å, 4 U at 3.23 Å
Volume 103.8 Å³ per formula unit, formation energy -3.67 eV per formula unit
Same arrangement of atoms: NdPt4In, LuNi4Sn, ZrNbCo4, ScNi4Sn